## Relaxed crystal structure (calculated, ±0.7 kcal/mol per atom)

### KAg2NbSe4
Space group Ama2 (No. 40), 32 atoms in the conventional cell
Cell: a = 7.857 Å, b = 19.433 Å, c = 6.004 Å
K ×4 at 0.7500 0.6809 0.8525
Nb ×4 at 0.2500 0.6164 0.6200
Ag ×4 at 0.0000 0.5000 0.5646
Ag ×4 at 0.2500 0.6195 0.1200
Se ×4 at 0.7500 0.9874 0.3561
Se ×8 at 0.5080 0.6220 0.3932
Se ×4 at 0.2500 0.7204 0.8355
Volume 229.2 Å³ per formula unit, formation energy -131 kcal/mol